Lowest-energy products of mixtures of solids, 0 K (computed)

HfCl4 + Pb: no products of lower energy found
PbTe + La2Te3: no products of lower energy found
BaI2 + Ho: no products of lower energy found
Re2O7 + CO2: no products of lower energy found
PBr3 + LiBr: no products of lower energy found
AsF3 + NbF5: no products of lower energy found
Pr2O3 + In: no products of lower energy found
YbBr3 + SnBr4: no products of lower energy found
WCl6 + RbCl: no products of lower energy found
3 Dy2O3 + Sb2O5 → 2 Dy3SbO7   -89 ± 8 kcal/mol

---

HfCl4 + 4 Mn → 2 MnCl2 + HfMn2
Formation energies (kcal/mol): HfCl4 -239.8; Mn 0.0; MnCl2 -118.1; HfMn2 -18.5.
ΔE = 2×(-118.1) + 1×(-18.5) − 1×(-239.8) − 4×(0.0) ≈ -15 ± 4 kcal/mol

6 P2S3 + 2 PtS2 → 2 PtP2 + 3 P2S5 + P2S7
Formation energies (kcal/mol): P2S3 -24; PtS2 -26; PtP2 -51; P2S5 -32; P2S7 -36.
ΔE = 2×(-51) + 3×(-32) + 1×(-36) − 6×(-24) − 2×(-26) = -38 ± 19 kcal/mol

12 GeSe + 4 EuSe → 5 Ge + 3 GeSe2 + 2 Eu2Ge2Se5
Formation energies (kcal/mol): GeSe -11.2; EuSe -109.1; Ge 0.0; GeSe2 -22.4; Eu2Ge2Se5 -258.8.
ΔE = 5×(0.0) + 3×(-22.4) + 2×(-258.8) − 12×(-11.2) − 4×(-109.1) ≈ -14 ± 30 kcal/mol

Sm2Te3 + 2 Sc → Sc2Te + 2 SmTe
Formation energies (kcal/mol): Sm2Te3 -194; Sc 0; Sc2Te -64; SmTe -87.
ΔE = 1×(-64) + 2×(-87) − 1×(-194) − 2×(0) = -44 ± 6 kcal/mol

Ho2Te3 + 6 Na → 2 Ho + 3 Na2Te
Formation energies (kcal/mol): Ho2Te3 -190; Na 0; Ho 0; Na2Te -77.
ΔE = 2×(0) + 3×(-77) − 1×(-190) − 6×(0) = -41 ± 10 kcal/mol

RuSe2 + Tb2Se3: no products of lower energy found

Ho2O3 + Ag2O: no products of lower energy found

2 PI3 + 3 Be → 2 P + 3 BeI2
Formation energies (kcal/mol): PI3 -5.6; Be 0.0; P 0.0; BeI2 -50.2.
ΔE = 2×(0.0) + 3×(-50.2) − 2×(-5.6) − 3×(0.0) ≈ -139 ± 5 kcal/mol

K2S + CaS: no products of lower energy found

FeBr3 + GaBr3: no products of lower energy found

---

HfCl4 + MgCl2: no products of lower energy found
Np2S5 + In2S3: no products of lower energy found
Sc2Se3 + Na2Se: no products of lower energy found
PtS + Mg → Pt + MgS   −2.67 ± 0.1 eV
10 CrBr3 + 10 Ga → 9 CrBr2 + 6 GaBr2 + CrGa4   −3.69 ± 0.8 eV
Nd2Se3 + BaSe: no products of lower energy found

---

HfCl4 + Hg: no products of lower energy found
CdBr2 + SmBr3: no products of lower energy found
NbCl5 + TbCl3: no products of lower energy found

---

HfCl4 + V: no products of lower energy found

CrCl3 + BaCl2: no products of lower energy found

3 SnTe + 2 Y -> 3 Sn + Y2Te3
Formation energies (eV): SnTe -0.589; Y 0.000; Sn 0.000; Y2Te3 -8.413.
ΔE = 3×(0.000) + 1×(-8.413) − 3×(-0.589) − 2×(0.000) ≈ -6.65 ± 0.3 eV

3 CaO + 2 Y -> 3 Ca + Y2O3
Formation energies (eV): CaO -6.584; Y 0.000; Ca 0.000; Y2O3 -19.940.
ΔE = 3×(0.000) + 1×(-19.940) − 3×(-6.584) − 2×(0.000) ≈ -0.19 ± 0.16 eV

---

HfCl4 + BiCl3: no products of lower energy found
Sc2Te3 + Zn: no products of lower energy found
CCl4 + CuCl2: no products of lower energy found
CeBr3 + LuBr3: no products of lower energy found
AlN + Eu: no products of lower energy found
ScI3 + EuI2: no products of lower energy found

---

3 HfCl4 + 4 Ho -> 3 Hf + 4 HoCl3   -861 ± 40 kJ/mol
NiBr2 + Os: no products of lower energy found
TbBr3 + 3 Rb -> Tb + 3 RbBr   -384 ± 13 kJ/mol
YN + ErN: no products of lower energy found
CsBr + Pm: no products of lower energy found
Ga2Se3 + MoSe2: no products of lower energy found
SnO2 + Pb: no products of lower energy found
HoCl3 + BiCl3: no products of lower energy found

---

3 HfCl4 + 4 Er ⟶ 3 Hf + 4 ErCl3
Formation energies (eV): HfCl4 -10.397; Er 0.000; Hf 0.000; ErCl3 -10.051.
ΔE = 3×(0.000) + 4×(-10.051) − 3×(-10.397) − 4×(0.000) ≈ -9.01 ± 0.4 eV

TiTe2 + Sc2Te3: no products of lower energy found

PmBr3 + AcBr3: no products of lower energy found

---

HfCl4 + Nb: no products of lower energy found
TiSe2 + Y2Se3: no products of lower energy found
2 In2O3 + 3 Th -> 4 In + 3 ThO2   -19.12 ± 0.3 eV
2 ZnF2 + U -> 2 Zn + UF4   -3.89 ± 0.14 eV
Er2Te3 + CdTe: no products of lower energy found
As2Se3 + EuSe: no products of lower energy found
3 CdO + 2 Cr -> 3 Cd + Cr2O3   -3.76 ± 0.16 eV
TiCl4 + Os: no products of lower energy found

---

HfCl4 + FeCl3: no products of lower energy found
Tl2O3 + P2O5 → 2 TlPO4   -218 ± 19 kJ/mol